Polymorphs of LiV2OF5 (computed, machine-learned potential, ±1.4 kcal/mol)

a) P1, 101.1 Å³ per formula unit, relative energy 7.2 kcal/mol
   Li: 2 to 5 F at 1.86–2.35 Å, 1 to 2 O at 1.90–2.45 Å
   V: 1 O at 1.76–1.88 Å, 5 F at 1.89–2.11 Å
   O: 2 V at 1.76–1.88 Å, 0 to 2 Li at 1.90–2.45 Å
   F: 2 V at 1.89–2.11 Å, 0 to 2 Li at 1.86–2.35 Å

b) P1, 100.7 Å³ per formula unit, relative energy 6.5 kcal/mol
   Li: 4 to 5 F at 1.87–2.37 Å, 1 to 2 O at 1.93–2.30 Å
   V: 1 O at 1.80–1.86 Å, 5 F at 1.89–2.06 Å
   O: 2 V at 1.80–1.86 Å, 1 to 2 Li at 1.93–2.30 Å
   F: 2 V at 1.89–2.06 Å, 0 to 2 Li at 1.87–2.37 Å

c) Cc, 96.8 Å³ per formula unit, relative energy 0.0 kcal/mol
   Li: 5 F at 1.98–2.06 Å, 1 O at 2.09 Å
   V: 1 O at 1.80 Å, 5 F at 1.96–2.05 Å
   O: 2 V at 1.80 Å, 1 Li at 2.09 Å
   F: 2 V at 1.96–2.05 Å, 1 Li at 1.98–2.06 Å


Crystal structures (±0.03 eV per atom)

### MgV4O7F5
Space group P1 (No. 1), 17 atoms in the conventional cell
Cell: a = 4.954 Å, b = 5.375 Å, c = 8.830 Å, α = 72.30 °, β = 88.52 °, γ = 62.56 °
Mg ×1 at 0.0736 0.8763 0.3580
V ×1 at 0.1942 0.5450 0.7373
V ×1 at 0.4752 0.0252 0.5030
V ×1 at 0.7838 0.5078 0.2327
V ×1 at 0.9903 0.0422 0.9672
O ×1 at 0.6733 0.2048 0.4231
O ×1 at 0.6964 0.2420 0.8313
O ×1 at 0.1899 0.2249 0.9302
O ×1 at 0.1675 0.2152 0.3257
O ×1 at 0.8217 0.7429 0.6941
O ×1 at 0.8284 0.7357 0.0764
O ×1 at 0.3296 0.7359 0.5654
F ×1 at 0.2464 0.7440 0.8801
F ×1 at 0.2421 0.2625 0.6271
F ×1 at 0.7769 0.7233 0.3792
F ×1 at 0.7933 0.2032 0.1361
F ×1 at 0.3174 0.7315 0.1973
Volume 197.0 Å³ per formula unit, formation energy -45.75 eV per formula unit

---

### MgV3OF11
Space group P1 (No. 1), 16 atoms in the conventional cell
Cell: a = 5.013 Å, b = 5.689 Å, c = 7.139 Å, α = 96.80 °, β = 100.86 °, γ = 98.04 °
Mg ×1 at 0.5485 0.4438 0.9822
V ×1 at 0.9592 0.0019 0.9809
V ×1 at 0.3679 0.8246 0.6185
V ×1 at 0.6273 0.1556 0.3749
O ×1 at 0.6673 0.0650 0.8666
F ×1 at 0.1784 0.2854 0.9440
F ×1 at 0.4853 0.5772 0.7480
F ×1 at 0.0914 0.8389 0.7827
F ×1 at 0.3454 0.1335 0.5238
F ×1 at 0.8479 0.3209 0.5703
F ×1 at 0.1398 0.6522 0.4182
F ×1 at 0.6685 0.8652 0.4674
F ×1 at 0.9077 0.1399 0.2307
F ×1 at 0.5568 0.4159 0.2519
F ×1 at 0.3634 0.9793 0.1656
F ×1 at 0.8539 0.7021 0.0545
Volume 195.8 Å³ per formula unit, formation energy -48.33 eV per formula unit

---

### MgV4O7F5
Space group P1 (No. 1), 17 atoms in the conventional cell
Cell: a = 4.983 Å, b = 5.312 Å, c = 8.725 Å, α = 73.25 °, β = 75.43 °, γ = 63.25 °
Mg ×1 at 0.8068 0.9903 0.3894
V ×1 at 0.2255 0.3020 0.2197
V ×1 at 0.0485 0.0135 0.9928
V ×1 at 0.4490 0.5059 0.5013
V ×1 at 0.7402 0.7052 0.7626
O ×1 at 0.0793 0.6785 0.5614
O ×1 at 0.0752 0.0430 0.1851
O ×1 at 0.5978 0.5673 0.6745
O ×1 at 0.4588 0.3760 0.3294
O ×1 at 0.4139 0.8205 0.9306
O ×1 at 0.9900 0.3460 0.8844
O ×1 at 0.0204 0.6146 0.1234
F ×1 at 0.5347 0.8305 0.3729
F ×1 at 0.5816 0.1550 0.0687
F ×1 at 0.5465 0.1014 0.6136
F ×1 at 0.9230 0.9087 0.8286
F ×1 at 0.9462 0.2754 0.4279
Volume 195.5 Å³ per formula unit, formation energy -46.24 eV per formula unit

---

### MgV6O5F19
Space group P1 (No. 1), 31 atoms in the conventional cell
Cell: a = 5.462 Å, b = 5.498 Å, c = 13.053 Å, α = 89.60 °, β = 78.46 °, γ = 88.33 °
Mg ×1 at 0.8433 0.2497 0.8310
V ×1 at 0.0557 0.0222 0.0193
V ×1 at 0.1393 0.5396 0.6462
V ×1 at 0.2519 0.9827 0.3336
V ×1 at 0.5560 0.5610 0.0187
V ×1 at 0.6496 0.9996 0.6484
V ×1 at 0.7519 0.5025 0.3325
O ×1 at 0.0328 0.8001 0.3339
O ×1 at 0.5326 0.6979 0.3307
O ×1 at 0.7358 0.7882 0.0104
O ×1 at 0.2785 0.1969 0.0170
O ×1 at 0.9263 0.7557 0.6478
F ×1 at 0.2303 0.7308 0.0170
F ×1 at 0.0929 0.2683 0.3356
F ×1 at 0.0692 0.0075 0.8755
F ×1 at 0.2601 0.4672 0.5139
F ×1 at 0.3995 0.9858 0.2026
F ×1 at 0.0901 0.4899 0.7943
F ×1 at 0.2840 0.9781 0.4635
F ×1 at 0.4459 0.4762 0.1509
F ×1 at 0.4290 0.7476 0.6515
F ×1 at 0.3950 0.2273 0.6640
F ×1 at 0.6013 0.2246 0.3330
F ×1 at 0.5671 0.4716 0.8768
F ×1 at 0.7476 0.0322 0.5180
F ×1 at 0.9143 0.5134 0.2039
F ×1 at 0.6292 0.9985 0.7915
F ×1 at 0.7806 0.5181 0.4624
F ×1 at 0.9191 0.0238 0.1497
F ×1 at 0.8110 0.2812 0.9974
F ×1 at 0.8897 0.2619 0.6685
Volume 383.9 Å³ per formula unit, formation energy -86.54 eV per formula unit

---

### MgV4O5F7
Space group P1 (No. 1), 17 atoms in the conventional cell
Cell: a = 4.975 Å, b = 5.275 Å, c = 9.147 Å, α = 73.30 °, β = 89.63 °, γ = 61.97 °
Mg ×1 at 0.8014 0.2576 0.6163
V ×1 at 0.2004 0.5400 0.7505
V ×1 at 0.4821 0.9715 0.4956
V ×1 at 0.7867 0.5066 0.2344
V ×1 at 0.0179 0.0164 0.9994
O ×1 at 0.1195 0.3132 0.8982
O ×1 at 0.1764 0.1812 0.3552
O ×1 at 0.8349 0.8547 0.6437
O ×1 at 0.8992 0.7015 0.1034
O ×1 at 0.4376 0.6466 0.6068
F ×1 at 0.6190 0.3018 0.4092
F ×1 at 0.6764 0.1928 0.8358
F ×1 at 0.2478 0.7687 0.8692
F ×1 at 0.2004 0.2501 0.6246
F ×1 at 0.7628 0.7138 0.3863
F ×1 at 0.7612 0.2551 0.1271
F ×1 at 0.3513 0.7910 0.1656
Volume 200.6 Å³ per formula unit, formation energy -48.66 eV per formula unit

---

### MgV4O5F7
Space group P1 (No. 1), 17 atoms in the conventional cell
Cell: a = 5.044 Å, b = 5.457 Å, c = 7.296 Å, α = 85.85 °, β = 89.74 °, γ = 89.79 °
Mg ×1 at 0.0054 0.4081 0.7020
V ×1 at 0.4663 0.5127 0.4962
V ×1 at 0.4539 0.4642 0.0024
V ×1 at 0.0374 0.9920 0.4858
V ×1 at 0.9568 0.9721 0.0016
O ×1 at 0.7126 0.8085 0.9448
O ×1 at 0.3650 0.5189 0.7551
O ×1 at 0.3184 0.8080 0.4481
O ×1 at 0.2934 0.2125 0.0590
O ×1 at 0.2235 0.3125 0.4576
F ×1 at 0.8672 0.0105 0.2508
F ×1 at 0.8243 0.6819 0.5702
F ×1 at 0.8060 0.3130 0.9328
F ×1 at 0.7376 0.2269 0.5677
F ×1 at 0.6159 0.5136 0.2446
F ×1 at 0.1944 0.7080 0.0679
F ×1 at 0.1095 0.0366 0.7545
Volume 200.3 Å³ per formula unit, formation energy -48.45 eV per formula unit


Polymorphs of Li4VO3F2 (±6 kJ/mol)

a) P1, 84.4 Å³ per formula unit, energy above the lowest 1.5 kJ/mol
   Li: 3 to 4 O at 1.92–2.26 Å, 2 to 3 F at 1.92–2.28 Å
   V: 4 O at 1.73–2.05 Å, 2 F at 2.00–2.20 Å
   O: 1 to 2 V at 1.73–2.05 Å, 4 to 5 Li at 1.92–2.26 Å
   F: 5 Li at 1.92–2.28 Å, 1 V at 2.00–2.20 Å

b) P1, 85.0 Å³ per formula unit, energy above the lowest 12.8 kJ/mol
   Li: 3 to 4 O at 1.96–2.19 Å, 2 to 3 F at 1.95–2.22 Å
   V: 3 to 4 O at 1.68–2.03 Å, 2 to 3 F at 2.08–2.26 Å
   O: 1 to 2 V at 1.68–2.03 Å, 4 to 5 Li at 1.96–2.19 Å
   F: 4 to 5 Li at 1.95–2.22 Å, 1 to 2 V at 2.08–2.26 Å

c) P1, 84.7 Å³ per formula unit, energy above the lowest 0.0 kJ/mol
   Li: 3 to 4 O at 1.95–2.30 Å, 2 to 3 F at 1.93–2.27 Å
   V: 4 O at 1.72–2.09 Å, 2 F at 2.01–2.25 Å
   O: 1 to 2 V at 1.72–2.09 Å, 4 to 5 Li at 1.95–2.30 Å
   F: 4 to 5 Li at 1.93–2.27 Å, 1 V at 2.01–2.25 Å

d) C2/c, 98.8 Å³ per formula unit, energy above the lowest 14.9 kJ/mol
   Li: 3 O at 1.92–2.15 Å, 2 F at 1.96–2.19 Å
   V: 3 O at 1.72–1.79 Å, 2 F at 2.03 Å
   O: 1 V at 1.72–1.79 Å, 4 Li at 1.92–2.15 Å
   F: 4 Li at 1.96–2.19 Å, 1 V at 2.03 Å


Polymorphs of MgMnVP2O8F2 (±2 kcal/mol)

a) P1, 173.3 Å³ per formula unit, relative energy 2.9 kcal/mol; a = 5.155 Å, b = 5.242 Å, c = 7.254 Å, α = 109.5 °, β = 105.1 °, γ = 97.4 °
   Mg: 1 F at 1.89 Å, 4 O at 2.04–2.06 Å
   Mn: 4 O at 1.87–1.97 Å, 2 F at 2.02–2.19 Å
   V: 4 O at 1.88–2.04 Å, 2 F at 1.89–2.01 Å
   P: 4 O at 1.51–1.57 Å
   O: 1 P at 1.51–1.57 Å, 0 to 1 V at 1.88–2.04 Å, 0 to 1 Mn at 1.87–1.97 Å, 0 to 1 Mg at 2.04–2.06 Å
   F: 0 to 1 Mg at 1.89 Å, 1 V at 1.89–2.01 Å, 1 Mn at 2.02–2.19 Å

b) P1, 175.4 Å³ per formula unit, relative energy 26.1 kcal/mol; a = 4.961 Å, b = 5.397 Å, c = 7.327 Å, α = 110.3 °, β = 103.2 °, γ = 96.1 °
   Mg: 5 O at 2.07–2.25 Å, 1 F at 2.11 Å
   Mn: 2 F at 2.08–2.26 Å, 4 O at 2.12–2.19 Å
   V: 4 O at 1.78–2.09 Å, 2 F at 1.85–1.96 Å
   P: 4 O at 1.51–1.58 Å
   O: 1 P at 1.51–1.58 Å, 0 to 1 V at 1.78–2.09 Å, 0 to 1 Mg at 2.07–2.25 Å, 0 to 1 Mn at 2.12–2.19 Å
   F: 1 V at 1.85–1.96 Å, 0 to 1 Mg at 2.11 Å, 1 Mn at 2.08–2.26 Å

c) P-1, 174.8 Å³ per formula unit, relative energy 0.0 kcal/mol; a = 5.178 Å, b = 5.344 Å, c = 7.236 Å, α = 69.1 °, β = 70.4 °, γ = 89.3 °
   Mg: 4 O at 2.01 Å, 2 F at 2.01 Å
   Mn: 4 O at 2.08 Å, 2 F at 2.15 Å
   V: 4 O at 1.83–1.97 Å, 2 F at 1.94 Å
   P: 4 O at 1.52–1.57 Å
   O: 1 P at 1.52–1.57 Å, 0 to 1 V at 1.83–1.97 Å, 0 to 1 Mg at 2.01 Å, 0 to 1 Mn at 2.08 Å
   F: 1 V at 1.94 Å, 1 Mg at 2.01 Å, 1 Mn at 2.15 Å